Crystal structures (calculated, machine-learned potential, ±1.2 kcal/mol per atom)

### SrH2GeO4
Space group Cc (No. 9), 32 atoms in the conventional cell
Cell: a = 6.700 Å, b = 10.455 Å, c = 6.196 Å, β = 122.37 °
Sr ×4 at 0.6237 0.1136 0.4986
Ge ×4 at 0.6223 0.6175 0.4946
H ×4 at 0.4726 0.1800 0.9558
H ×4 at 0.0537 0.8904 0.5946
O ×4 at 0.6467 0.6736 0.2362
O ×4 at 0.9090 0.0013 0.3952
O ×4 at 0.5189 0.7514 0.5892
O ×4 at 0.4034 0.0760 0.7358
Volume 91.7 Å³ per formula unit, formation energy −388 kcal/mol

---

### Hf3Ge
Space group I4/mmm (No. 139), 8 atoms in the conventional cell
Cell: a = 4.150 Å, c = 9.225 Å
Hf ×4 at 0.0000 0.5000 0.2500
Hf ×2 at 0.0000 0.0000 0.5000
Ge ×2 at 0.0000 0.0000 0.0000
Volume 79.4 Å³ per formula unit, formation energy −28 kcal/mol

---

### Hf5Ge3
Space group P6_3/mcm (No. 193), 16 atoms in the conventional cell
Cell: a = 7.929 Å, c = 5.520 Å
Hf ×4 at 0.3333 0.6667 0.0000
Hf ×6 at 0.2513 0.0000 0.2500
Ge ×6 at 0.6096 0.0000 0.2500
Volume 150.3 Å³ per formula unit, formation energy −147 kcal/mol

---

### HfGe2
Space group Cmcm (No. 63), 12 atoms in the conventional cell
Cell: a = 3.775 Å, b = 14.893 Å, c = 3.748 Å
Hf ×4 at 0.0000 0.3941 0.2500
Ge ×4 at 0.0000 0.0600 0.2500
Ge ×4 at 0.0000 0.2496 0.7500
Volume 52.7 Å³ per formula unit, formation energy −39 kcal/mol

---

### Hf3Ge
Space group P4_2/n (No. 86), 32 atoms in the conventional cell, origin choice 2
Cell: a = 10.912 Å, c = 5.405 Å
Hf ×8 at 0.4659 0.5690 0.2554
Hf ×8 at 0.3909 0.2224 0.4720
Hf ×8 at 0.3572 0.6672 0.7767
Ge ×8 at 0.4536 0.2089 0.9653
Volume 80.5 Å³ per formula unit, formation energy −51 kcal/mol

---

### Na6MgHf3Ge2P4O24
Space group P1 (No. 1), 120 atoms in the conventional cell
Cell: a = 8.994 Å, b = 8.998 Å, c = 22.498 Å, α = 89.57 °, β = 89.93 °, γ = 60.11 °
Na: neighbours 5 to 8 O at 2.23–3.01 Å
Hf: neighbours 6 O at 1.96–2.19 Å
Mg: neighbours 6 O at 1.95–2.42 Å
Ge: neighbours 4 O at 1.68–1.76 Å
P: neighbours 4 O at 1.49–1.58 Å
O: neighbours 0 to 1 P at 1.49–1.58 Å, 0 to 1 Mg at 1.95–2.42 Å, 0 to 3 Na at 2.23–3.01 Å, 0 to 1 Hf at 1.96–2.19 Å, 0 to 1 Ge at 1.68–1.76 Å
Volume 526.1 Å³ per formula unit, formation energy −2581 kcal/mol

---

### Na6MgHf3Ge2P4O24
Space group P1 (No. 1), 40 atoms in the conventional cell
Cell: a = 8.995 Å, b = 9.010 Å, c = 9.051 Å, α = 119.22 °, β = 90.58 °, γ = 119.86 °
Na ×1 at 0.5089 0.5090 0.5109
Na ×1 at 0.9948 0.4750 0.9962
Na ×1 at 0.2598 0.0350 0.4059
Na ×1 at 0.7542 0.9825 0.6119
Na ×1 at 0.3667 0.6036 0.8771
Na ×1 at 0.5937 0.3632 0.1078
Hf ×1 at 0.6533 0.2102 0.3484
Hf ×1 at 0.8595 0.7996 0.1510
Hf ×1 at 0.3475 0.7911 0.6524
Mg ×1 at 0.1412 0.1976 0.8489
Ge ×1 at 0.5462 0.3049 0.7514
Ge ×1 at 0.4429 0.6908 0.2481
P ×1 at 0.2542 0.9954 0.0370
P ×1 at 0.7465 0.0077 0.9591
P ×1 at 0.9530 0.7179 0.4621
P ×1 at 0.0483 0.2890 0.5398
O ×1 at 0.5876 0.3225 0.5706
O ×1 at 0.9685 0.7196 0.2919
O ×1 at 0.4346 0.6925 0.4413
O ×1 at 0.0314 0.2912 0.7069
O ×1 at 0.2972 0.8497 0.8959
O ×1 at 0.2310 0.1131 0.9768
O ×1 at 0.6966 0.1425 0.1011
O ×1 at 0.7845 0.8994 0.0285
O ×1 at 0.7711 0.5144 0.4036
O ×1 at 0.7402 0.4998 0.9430
O ×1 at 0.2306 0.4830 0.5838
O ×1 at 0.2572 0.5003 0.0602
O ×1 at 0.1147 0.7186 0.5228
O ×1 at 0.3533 0.2973 0.7579
O ×1 at 0.8913 0.2835 0.4629
O ×1 at 0.6441 0.7050 0.2309
O ×1 at 0.9619 0.9026 0.6089
O ×1 at 0.5116 0.0801 0.7212
O ×1 at 0.0365 0.0968 0.3910
O ×1 at 0.4970 0.9290 0.2951
O ×1 at 0.4167 0.1597 0.2178
O ×1 at 0.0935 0.8633 0.0768
O ×1 at 0.5776 0.8280 0.7861
O ×1 at 0.9008 0.1358 0.9168
Volume 523.2 Å³ per formula unit, formation energy −2578 kcal/mol

---

### HfMnGe2
Space group Pbam (No. 55), 48 atoms in the conventional cell
Cell: a = 9.180 Å, b = 10.054 Å, c = 8.014 Å
Hf ×8 at 0.3280 0.4521 0.7447
Hf ×4 at 0.3347 0.1797 0.5000
Mn ×8 at 0.0843 0.2498 0.7496
Mn ×4 at 0.0000 0.5000 0.7463
Ge ×8 at 0.3333 0.1817 0.8442
Ge ×4 at 0.0401 0.1212 0.0000
Ge ×4 at 0.0400 0.1194 0.5000
Ge ×4 at 0.1276 0.4004 0.0000
Ge ×4 at 0.1309 0.3971 0.5000
Volume 61.6 Å³ per formula unit, formation energy −50 kcal/mol